# Crystal structures (computed, ±5 kJ/mol per atom)

Dy2Fe17
Space group P6_3/mmc (No. 194), 38 atoms in the conventional cell
Cell: a = 8.477 Å, c = 8.268 Å
Dy ×2 at 0.0000 0.0000 0.7500
Dy ×2 at 0.3333 0.6667 0.2500
Fe ×4 at 0.3333 0.6667 0.8937
Fe ×6 at 0.5000 0.5000 0.0000
Fe ×12 at 0.3289 0.3705 0.7500
Fe ×12 at 0.1658 0.8342 0.0172
Volume 257.3 Å³ per formula unit, formation energy 16 kJ/mol
Same arrangement of atoms: Y2Fe17

DyFe5
Space group P6/mmm (No. 191), 6 atoms in the conventional cell
Cell: a = 5.050 Å, c = 3.961 Å
Dy ×1 at 0.0000 0.0000 0.0000
Fe ×3 at 0.5000 0.5000 0.5000
Fe ×2 at 0.6667 0.3333 0.0000
Volume 87.5 Å³ per formula unit, formation energy -8 kJ/mol
Same arrangement of atoms: PuNi5, HoCo5, SmFe5, EuAu5

Dy2Fe17
Space group R-3m (No. 166), 57 atoms in the conventional cell
Cell: a = 8.472 Å, c = 12.413 Å
Dy ×6 at 0.6667 0.3333 0.9934
Fe ×6 at 0.6667 0.3333 0.2371
Fe ×9 at 0.1667 0.8333 0.8333
Fe ×18 at 0.6280 0.9613 0.6667
Fe ×18 at 0.5000 0.5000 0.8441
Volume 257.2 Å³ per formula unit, formation energy 18 kJ/mol
Same arrangement of atoms: Gd2Fe17, Tb2Fe17, Y2Fe17

DyFe3
Space group R-3m (No. 166), 36 atoms in the conventional cell
Cell: a = 5.109 Å, c = 24.397 Å
Dy ×6 at 0.0000 0.0000 0.8582
Dy ×3 at 0.3333 0.6667 0.6667
Fe ×18 at 0.9993 0.4996 0.9187
Fe ×6 at 0.0000 0.0000 0.6672
Fe ×3 at 0.6667 0.3333 0.8333
Volume 61.3 Å³ per formula unit, formation energy -19 kJ/mol
Same arrangement of atoms: CaNi3, YIr3, YCo3, HoNi3

DyFe6Ga6
Space group Fmmm (No. 69), 52 atoms in the conventional cell
Cell: a = 5.189 Å, b = 12.003 Å, c = 12.183 Å
Dy ×4 at 0.5000 0.5000 0.5000
Ga ×8 at 0.2500 0.7500 0.5000
Ga ×16 at 0.0000 0.6674 0.8163
Fe ×16 at 0.5000 0.8970 0.6075
Fe ×8 at 0.2500 0.0000 0.7500
Volume 189.7 Å³ per formula unit, formation energy -245 kJ/mol

Dy2FeGa8
Space group P4/mmm (No. 123), 11 atoms in the conventional cell
Cell: a = 4.195 Å, c = 10.989 Å
Dy ×2 at 0.0000 0.0000 0.6936
Ga ×4 at 0.5000 0.0000 0.8833
Ga ×2 at 0.5000 0.0000 0.5000
Ga ×2 at 0.5000 0.5000 0.6936
Fe ×1 at 0.0000 0.0000 0.0000
Volume 193.4 Å³ per formula unit, formation energy -550 kJ/mol
Same arrangement of atoms: U2RuGa8, Ce2IrIn8, Nd2PdIn8, Tb2CoGa8

Dy3GaFeSe7
Space group P6_3 (No. 173), 24 atoms in the conventional cell
Cell: a = 9.965 Å, c = 6.380 Å
Dy ×6 at 0.3759 0.1553 0.8189
Ga ×2 at 0.3333 0.6667 0.8962
Fe ×2 at 0.0000 0.0000 0.4985
Se ×6 at 0.5186 0.4347 0.5541
Se ×2 at 0.3333 0.6667 0.5246
Se ×6 at 0.1060 0.8612 0.7374
Volume 274.3 Å³ per formula unit, formation energy -1828 kJ/mol
Same arrangement of atoms: NiSm3GaS7, Nd3GaFeSe7, Sm3MnAlS7, CdGd3AlS7

DyFe2Ge2
Space group I4/mmm (No. 139), 10 atoms in the conventional cell
Cell: a = 3.908 Å, c = 10.711 Å
Dy ×2 at 0.0000 0.0000 0.0000
Fe ×4 at 0.5000 0.0000 0.7500
Ge ×4 at 0.0000 0.0000 0.6160
Volume 81.8 Å³ per formula unit, formation energy -249 kJ/mol
Same arrangement of atoms: ThMn2Si2, NdAl2Ga2, TmFe2Ge2, SmMn2Ge2

# Crystal structures (±1.2 kcal/mol per atom)

DyFeGe2
Space group P2_1/m (No. 11), 8 atoms in the conventional cell
Cell: a = 4.343 Å, b = 4.137 Å, c = 8.094 Å, β = 103.73 °
Dy ×2 at 0.1232 0.7500 0.2104
Fe ×2 at 0.3850 0.7500 0.6120
Ge ×2 at 0.4263 0.7500 0.9003
Ge ×2 at 0.8189 0.7500 0.5020
Volume 70.6 Å³ per formula unit, formation energy -52 kcal/mol

DyFe6Ge6
Space group Cmcm (No. 63), 52 atoms in the conventional cell
Cell: a = 8.126 Å, b = 17.612 Å, c = 5.102 Å
Dy ×4 at 0.0000 0.1272 0.7500
Fe ×8 at 0.7500 0.2500 0.0000
Fe ×8 at 0.2501 0.5000 0.0000
Fe ×8 at 0.7491 0.1249 0.2500
Ge ×4 at 0.0000 0.0420 0.2500
Ge ×4 at 0.5000 0.0405 0.2500
Ge ×4 at 0.0000 0.2103 0.2500
Ge ×4 at 0.5000 0.2052 0.2500
Ge ×8 at 0.6533 0.1245 0.7500
Volume 182.6 Å³ per formula unit, formation energy -81 kcal/mol

DyFe4Ge2
Space group P4_2/mnm (No. 136), 14 atoms in the conventional cell
Cell: a = 7.311 Å, c = 3.838 Å
Dy ×2 at 0.0000 0.0000 0.0000
Fe ×8 at 0.3536 0.9099 0.5000
Ge ×4 at 0.2152 0.2152 0.5000
Volume 102.6 Å³ per formula unit, formation energy -50 kcal/mol

NaLaDyFeO6
Space group F-43m (No. 216), 40 atoms in the conventional cell
Cell: a = 7.947 Å
Na ×4 at 0.7500 0.7500 0.2500
La ×4 at 0.7500 0.7500 0.7500
Dy ×4 at 0.5000 0.5000 0.5000
Fe ×4 at 0.0000 0.5000 0.5000
O ×24 at 0.2697 0.0000 0.5000
Volume 125.5 Å³ per formula unit, formation energy -576 kcal/mol